# Crystal structures (calculated, ±5 kJ/mol per atom)

Dy3Ga5O12
Space group Ia-3d (No. 230), 160 atoms in the conventional cell
Cell: a = 12.260 Å
Dy ×24 at 0.8750 0.0000 0.7500; neighbours 8 O at 2.34–2.43 Å
Ga ×24 at 0.5000 0.2500 0.1250; neighbours 4 O at 1.84 Å
Ga ×16 at 0.5000 0.0000 0.5000; neighbours 6 O at 1.99 Å
O ×96 at 0.8502 0.9722 0.5553; neighbours 2 Ga at 1.84–1.99 Å, 2 Dy at 2.34–2.43 Å
Volume 230.4 Å³ per formula unit, formation energy -5707 kJ/mol

Dy3GaO6
Space group Cmc2_1 (No. 36), 40 atoms in the conventional cell
Cell: a = 8.835 Å, b = 11.074 Å, c = 5.394 Å
Dy ×8 at 0.3073 0.1052 0.5312; neighbours 7 O at 2.19–2.55 Å
Dy ×4 at 0.0000 0.8971 0.5777; neighbours 7 O at 2.26–2.42 Å
Ga ×4 at 0.0000 0.6933 0.9987; neighbours 4 O at 1.83–1.87 Å
O ×8 at 0.8424 0.7639 0.8205; neighbours 1 Ga at 1.86 Å, 3 Dy at 2.27–2.42 Å
O ×8 at 0.1603 0.0168 0.8039; neighbours 4 Dy at 2.19–2.29 Å
O ×4 at 0.0000 0.5396 0.8572; neighbours 1 Ga at 1.87 Å, 4 Dy at 2.52–2.55 Å
O ×4 at 0.0000 0.7154 0.3354; neighbours 1 Ga at 1.83 Å, 3 Dy at 2.35–2.40 Å
Volume 131.9 Å³ per formula unit, formation energy -3387 kJ/mol

DyPdGa2
Space group Cmcm (No. 63), 16 atoms in the conventional cell
Cell: a = 4.363 Å, b = 10.017 Å, c = 6.567 Å
Dy ×4 at 0.0000 0.4131 0.7500; neighbours 5 Pd at 2.89–3.48 Å, 10 Ga at 2.98–3.33 Å, 4 Dy at 3.72–4.36 Å
Ga ×8 at 0.0000 0.1287 0.9469; neighbours 2 Ga at 2.59–2.67 Å, 3 Pd at 2.62–2.64 Å, 5 Dy at 2.98–3.33 Å
Pd ×4 at 0.5000 0.2016 0.7500; neighbours 6 Ga at 2.62–2.64 Å, 5 Dy at 2.89–3.48 Å
Volume 71.8 Å³ per formula unit, formation energy -348 kJ/mol